# Relaxed crystal structures (computed, machine-learned potential, ±0.7 kcal/mol per atom)

### LiTl4Al4O12
Space group P1 (No. 1), 21 atoms in the conventional cell
Cell: a = 5.140 Å, b = 5.347 Å, c = 8.288 Å, α = 83.59 °, β = 88.88 °, γ = 88.43 °
Li ×1 at 0.4662 0.7015 0.8903
Al ×1 at 0.9710 0.5242 0.0115
Al ×1 at 0.9800 0.4813 0.4561
Al ×1 at 0.5176 0.0582 0.0487
Al ×1 at 0.4972 0.9650 0.4857
Tl ×1 at 0.0146 0.9904 0.2457
Tl ×1 at 0.4721 0.5000 0.2439
Tl ×1 at 0.4839 0.3874 0.6986
Tl ×1 at 0.9739 0.9226 0.7191
O ×1 at 0.1069 0.5427 0.8019
O ×1 at 0.2174 0.7580 0.4350
O ×1 at 0.2873 0.7765 0.0724
O ×1 at 0.2097 0.2560 0.0793
O ×1 at 0.2785 0.2747 0.4389
O ×1 at 0.3986 0.9744 0.7075
O ×1 at 0.6042 0.0214 0.2629
O ×1 at 0.7790 0.8499 0.9650
O ×1 at 0.7234 0.6841 0.5369
O ×1 at 0.6703 0.3542 0.9755
O ×1 at 0.7994 0.1877 0.5329
O ×1 at 0.8862 0.5273 0.2420
Volume 226.2 Å³ per formula unit, formation energy -966 kcal/mol

### LiTl4Al4O12
Space group Pm (No. 6), 21 atoms in the conventional cell
Cell: a = 5.301 Å, b = 7.508 Å, c = 5.397 Å, β = 93.89 °
Li ×1 at 0.2432 0.0000 0.7733
Al ×2 at 0.9984 0.7399 0.5105
Al ×2 at 0.4931 0.7361 0.9834
Tl ×1 at 0.9441 0.0000 0.0781
Tl ×1 at 0.5051 0.0000 0.4391
Tl ×1 at 0.5122 0.5000 0.5224
Tl ×1 at 0.9976 0.5000 0.0344
O ×1 at 0.0945 0.5000 0.4511
O ×2 at 0.1986 0.2102 0.1797
O ×2 at 0.3042 0.7758 0.6851
O ×1 at 0.4059 0.5000 0.9715
O ×1 at 0.5588 0.0000 0.9921
O ×2 at 0.7062 0.7062 0.2821
O ×2 at 0.7919 0.6921 0.7817
O ×1 at 0.9412 0.0000 0.5179
Volume 214.3 Å³ per formula unit, formation energy -956 kcal/mol